Crystal structure (computed, from a machine-learned potential, ±5 kJ/mol per atom)

H2S
Space group Pbcm (No. 57), 24 atoms in the conventional cell
Cell: a = 4.029 Å, b = 13.310 Å, c = 6.688 Å
H ×4 at 0.1743 0.2814 0.7500; neighbours 1 S at 1.34 Å
H ×4 at 0.1987 0.4288 0.7500; neighbours 1 S at 1.34 Å
H ×8 at 0.6723 0.1223 0.6034; neighbours 1 S at 1.34 Å
S ×4 at 0.9592 0.3586 0.7500; neighbours 2 H at 1.34 Å
S ×4 at 0.4524 0.1038 0.7500; neighbours 2 H at 1.34 Å
Volume 44.8 Å³ per formula unit, formation energy -55 kJ/mol

* * *

Crystal structure (±0.03 eV per atom)

### Bi10Nb3Cl18
Space group P1 (No. 1), 62 atoms in the conventional cell
Cell: a = 10.567 Å, b = 13.546 Å, c = 13.652 Å, α = 61.43 °, β = 89.76 °, γ = 89.50 °
Nb: neighbours 6 Cl at 2.31–2.47 Å
Bi: neighbours 0 to 4 Cl at 2.83–3.36 Å
Cl: neighbours 1 Nb at 2.31–2.47 Å, 0 to 2 Bi at 2.83–3.36 Å
Volume 858.0 Å³ per formula unit, formation energy -29.25 eV per formula unit